Relaxed crystal structures (computed, ±0.05 eV per atom)

### YFe2
Space group Fd-3m (No. 227), 24 atoms in the conventional cell, origin choice 2
Cell: a = 7.321 Å
Y ×8 at 0.8750 0.3750 0.3750
Fe ×16 at 0.2500 0.7500 0.0000
Volume 49.0 Å³ per formula unit, formation energy -0.15 eV per formula unit
Same arrangement of atoms: PrFe2, TmAl2, PuRh2, Mg2Ce

### Na3La2Y2P3S3O24
Space group P1 (No. 1), 111 atoms in the conventional cell
Cell: a = 8.941 Å, b = 8.962 Å, c = 22.689 Å, α = 89.18 °, β = 89.44 °, γ = 61.15 °
Na: neighbours 5 to 8 O at 2.13–3.03 Å
La: neighbours 7 to 9 O at 2.32–3.01 Å
Y: neighbours 6 to 8 O at 2.13–2.62 Å
P: neighbours 4 O at 1.50–1.58 Å
S: neighbours 4 O at 1.45–1.50 Å
O: neighbours 0 to 1 P at 1.50–1.58 Å, 0 to 2 Y at 2.13–2.62 Å, 0 to 2 Na at 2.13–3.03 Å, 0 to 1 S at 1.45–1.50 Å, 0 to 2 La at 2.32–3.01 Å
Volume 530.8 Å³ per formula unit, formation energy -101.64 eV per formula unit

Isostructural Y3L, L = Ni, Pd and Pt, Pnma (No. 62)

compound	a (Å)	b (Å)	c (Å)	L–Y distance (Å)	formation energy from the elements (eV per formula unit)
Y3Ni	6.881	9.624	6.348	2.75	-0.90
Y3Pd	7.018	9.712	6.444	2.85	-1.87
Y3Pt	7.073	9.548	6.463	2.80	-2.72

Isostructural YE5, E = Fe, Co, Ni and Cu, P6/mmm (No. 191) (±0.05 eV/atom)

| compound | a (Å) | c (Å) | volume per formula unit (Å³) | energy of formation (eV/atom) |
| --- | --- | --- | --- | --- |
| YFe5 | 5.076 | 3.944 | 88.0 | -0.018 |
| YCo5 | 4.932 | 3.936 | 82.9 | -0.115 |
| YNi5 | 4.862 | 3.934 | 80.5 | -0.315 |
| YCu5 | 5.012 | 4.070 | 88.5 | -0.168 |

Isostructural Y5M3, M = Si, Ge, Sn and Pb, P6_3/mcm (No. 193) (±0.05 eV per atom)

compound: Y5Si3, Y5Ge3, Y5Sn3, Y5Pb3
a (Å): 8.403, 8.450, 8.875, 8.916
c (Å): 6.336, 6.376, 6.511, 6.550
volume per formula unit (Å³): 193.8, 197.1, 222.1, 225.5
formation energy (eV per formula unit): -6.42, -7.51, -7.27, -6.33